Median bond lengths in relaxed crystals (calculated, machine-learned potential)

bond	neighbours	average length, median (Å)	average length, middle 80% (Å)	crystals	example
Ga(III)–F	6	1.88	1.87–1.90	45	Rb2KGaF6